# Relaxed crystal structures (calculated, machine-learned potential, ±1.5 kcal/mol per atom)

### Nd2Pd2Cd
Space group P4/mbm (No. 127), 10 atoms in the conventional cell
Cell: a = 7.722 Å, c = 3.827 Å
Nd ×4 at 0.6734 0.1734 0.5000
Cd ×2 at 0.0000 0.0000 0.0000
Pd ×4 at 0.1287 0.6287 0.0000
Volume 114.1 Å³ per formula unit, formation energy -90 kcal/mol
Same arrangement of atoms: Tm2Ni2Sn, Y2Au2In, La2Cu2In, MgPr2Cu2

### AcAu2Sn
Space group Fm-3m (No. 225), 16 atoms in the conventional cell
Cell: a = 7.285 Å
Ac ×4 at 0.5000 0.0000 0.5000
Sn ×4 at 0.0000 0.0000 0.5000
Au ×8 at 0.7500 0.2500 0.7500
Volume 96.6 Å³ per formula unit, formation energy -57 kcal/mol
Same arrangement of atoms: CeAu2Sn, LiLaHg2

### Lu20Os5I24
Space group P-1 (No. 2), 49 atoms in the conventional cell
Cell: a = 11.531 Å, b = 12.339 Å, c = 13.963 Å, α = 99.13 °, β = 107.49 °, γ = 108.52 °
Lu ×2 at 0.4926 0.0228 0.7081
Lu ×2 at 0.7390 0.9973 0.6434
Lu ×2 at 0.8150 0.1641 0.9004
Lu ×2 at 0.4778 0.2221 0.5749
Lu ×2 at 0.7243 0.1980 0.5110
Lu ×2 at 0.7963 0.4517 0.7131
Lu ×2 at 0.9812 0.2901 0.7602
Lu ×2 at 0.6302 0.3267 0.8520
Lu ×2 at 0.1193 0.5907 0.9008
Lu ×2 at 0.8695 0.6164 0.9684
Os ×1 at 0.5000 0.0000 0.5000
Os ×2 at 0.7075 0.2103 0.7087
Os ×2 at 0.9035 0.4057 0.9039
I ×2 at 0.2575 0.8226 0.7014
I ×2 at 0.7698 0.7681 0.5695
I ×2 at 0.6639 0.8923 0.8166
I ×2 at 0.3323 0.1808 0.7279
I ×2 at 0.9568 0.1192 0.5644
I ×2 at 0.6293 0.4024 0.4796
I ×2 at 0.0599 0.1209 0.8824
I ×2 at 0.6045 0.1659 0.9955
I ×2 at 0.0018 0.2285 0.1520
I ×2 at 0.3110 0.4650 0.9103
I ×2 at 0.0332 0.4842 0.6471
I ×2 at 0.5965 0.5381 0.7716
Volume 1724.3 Å³ per formula unit, formation energy -1296 kcal/mol

# Relaxed crystal structures (±0.05 eV per atom)

### Ba4Cu6Pr2O13
Space group Fmmm (No. 69), 100 atoms in the conventional cell
Cell: a = 7.715 Å, b = 7.865 Å, c = 23.549 Å
Ba ×16 at 0.7421 0.0000 0.9049; neighbours 9 O at 2.71–2.94 Å
Pr ×8 at 0.7500 0.0000 0.7500; neighbours 8 O at 2.43–2.48 Å
Cu ×16 at 0.5000 0.2517 0.8231; neighbours 5 O at 1.94–2.38 Å
Cu ×8 at 0.0000 0.7613 0.5000; neighbours 3 O at 1.81–1.88 Å
O ×16 at 0.5000 0.2732 0.9239; neighbours 2 Cu at 1.81–2.38 Å, 4 Ba at 2.71–2.88 Å
O ×16 at 0.7500 0.2500 0.8139; neighbours 2 Cu at 1.94 Å, 2 Pr at 2.48 Å, 2 Ba at 2.91 Å
O ×8 at 0.5000 0.0000 0.8158; neighbours 2 Cu at 1.99 Å, 2 Pr at 2.47 Å, 2 Ba at 2.81 Å
O ×8 at 0.0000 0.0000 0.8128; neighbours 2 Cu at 1.97 Å, 2 Pr at 2.43 Å, 2 Ba at 2.94 Å
O ×4 at 0.5000 0.0000 0.0000; neighbours 2 Cu at 1.88 Å, 4 Ba at 2.92 Å
Volume 357.2 Å³ per formula unit, formation energy -53.13 eV per formula unit

---

### Zr4W
Space group P-1 (No. 2), 10 atoms in the conventional cell
Cell: a = 5.675 Å, b = 5.847 Å, c = 7.568 Å, α = 80.09 °, β = 72.62 °, γ = 62.91 °
Zr ×2 at 0.7644 0.1750 0.1927; neighbours 3 W at 2.83–3.87 Å, 11 Zr at 3.04–3.50 Å
Zr ×2 at 0.2518 0.0578 0.4006; neighbours 4 W at 2.93–3.51 Å, 10 Zr at 3.12–3.33 Å
Zr ×2 at 0.2832 0.2639 0.9640; neighbours 2 W at 2.88–3.93 Å, 12 Zr at 3.03–4.08 Å
Zr ×2 at 0.1939 0.6327 0.2400; neighbours 3 W at 2.77–3.36 Å, 12 Zr at 3.03–4.31 Å
W ×2 at 0.7074 0.5491 0.4147; neighbours 2 W at 2.59–3.69 Å, 12 Zr at 2.77–3.93 Å
Volume 106.6 Å³ per formula unit, formation energy 0.46 eV per formula unit

---

### Tb5BGe3
Space group P6_3/mcm (No. 193), 18 atoms in the conventional cell
Cell: a = 8.582 Å, c = 6.340 Å
Tb ×4 at 0.3333 0.6667 0.5000; neighbours 6 Ge at 3.06 Å, 8 Tb at 3.17–3.69 Å
Tb ×6 at 0.7604 0.0000 0.2500; neighbours 2 B at 2.60 Å, 5 Ge at 2.99–3.45 Å, 10 Tb at 3.56–3.78 Å
Ge ×6 at 0.3996 0.0000 0.2500; neighbours 9 Tb at 2.99–3.45 Å
B ×2 at 0.0000 0.0000 0.5000; neighbours 6 Tb at 2.60 Å
Volume 202.2 Å³ per formula unit, formation energy -6.69 eV per formula unit
Same arrangement of atoms: La5NiGe3, Cr5Si3C, Ce5CuSn3, Nd5Ge3C